## Crystal structures (computed, ±1.2 kcal/mol per atom)

### Ni6OF11
Space group Pm (No. 6), 18 atoms in the conventional cell
Cell: a = 4.621 Å, b = 3.057 Å, c = 13.870 Å, β = 90.61 °
Ni ×1 at 0.9805 0.0000 0.9943; neighbours 2 O at 1.93 Å, 4 F at 2.00–2.05 Å
Ni ×1 at 0.5143 0.5000 0.8373; neighbours 1 O at 1.87 Å, 5 F at 2.01 Å
Ni ×1 at 0.0083 0.0000 0.6683; neighbours 6 F at 1.99 Å
Ni ×1 at 0.5036 0.5000 0.5007; neighbours 6 F at 1.99 Å
Ni ×1 at 0.9977 0.0000 0.3331; neighbours 6 F at 1.99–2.00 Å
Ni ×1 at 0.4929 0.5000 0.1655; neighbours 6 F at 1.97–2.00 Å
O ×1 at 0.7999 0.5000 0.9338; neighbours 3 Ni at 1.87–1.93 Å
F ×1 at 0.3015 0.0000 0.8977; neighbours 3 Ni at 2.01 Å
F ×1 at 0.6980 0.0000 0.7666; neighbours 3 Ni at 1.99–2.01 Å
F ×1 at 0.2041 0.5000 0.7347; neighbours 3 Ni at 2.00 Å
F ×1 at 0.8126 0.5000 0.6013; neighbours 3 Ni at 1.99 Å
F ×1 at 0.3103 0.0000 0.5669; neighbours 3 Ni at 1.99 Å
F ×1 at 0.6978 0.0000 0.4350; neighbours 3 Ni at 1.99 Å
F ×1 at 0.1966 0.5000 0.3992; neighbours 3 Ni at 1.99 Å
F ×1 at 0.7972 0.5000 0.2685; neighbours 3 Ni at 1.99 Å
F ×1 at 0.2977 0.0000 0.2317; neighbours 3 Ni at 1.99–2.00 Å
F ×1 at 0.6945 0.0000 0.1020; neighbours 3 Ni at 2.00 Å
F ×1 at 0.1923 0.5000 0.0633; neighbours 3 Ni at 1.97–2.05 Å
Volume 195.9 Å³ per formula unit, formation energy -877 kcal/mol

### Na6Ga5Nb3P12O48
Space group P1 (No. 1), 222 atoms in the conventional cell
Cell: a = 8.547 Å, b = 14.789 Å, c = 21.757 Å, α = 90.24 °, β = 90.03 °, γ = 90.04 °
Na: neighbours 5 to 8 O at 2.25–3.02 Å
Nb: neighbours 6 O at 1.91–1.99 Å
Ga: neighbours 6 O at 1.87–2.11 Å
P: neighbours 4 O at 1.49–1.60 Å
O: neighbours 1 P at 1.49–1.60 Å, 0 to 1 Nb at 1.91–1.99 Å, 0 to 3 Na at 2.25–3.02 Å, 0 to 1 Ga at 1.87–2.11 Å
Volume 916.7 Å³ per formula unit, formation energy -4384 kcal/mol

### LiCu2In
Space group F-43m (No. 216), 16 atoms in the conventional cell
Cell: a = 6.074 Å
Li ×4 at 0.7500 0.2500 0.7500; neighbours 10 Cu at 2.63–3.04 Å, 4 In at 2.63 Å
In ×4 at 0.0000 0.0000 0.0000; neighbours 10 Cu at 2.63–3.04 Å, 4 Li at 2.63 Å
Cu ×4 at 0.0000 0.0000 0.5000; neighbours 4 Li at 2.63 Å, 4 Cu at 2.63 Å, 6 In at 3.04 Å
Cu ×4 at 0.7500 0.2500 0.2500; neighbours 4 Cu at 2.63 Å, 4 In at 2.63 Å, 6 Li at 3.04 Å
Volume 56.0 Å³ per formula unit, formation energy -14 kcal/mol

### MoW3Se4S4
Space group P3m1 (No. 156), 12 atoms in the conventional cell
Cell: a = 3.212 Å, c = 33.672 Å
Mo ×1 at 0.0000 0.0000 0.2850; neighbours 6 S at 2.41 Å
W ×1 at 0.6667 0.3333 0.0977; neighbours 6 Se at 2.51 Å
W ×1 at 0.6667 0.3333 0.4660; neighbours 6 S at 2.42 Å
W ×1 at 0.0000 0.0000 0.6543; neighbours 6 Se at 2.51 Å
Se ×1 at 0.6667 0.3333 0.7046; neighbours 3 W at 2.51 Å
Se ×1 at 0.0000 0.0000 0.0474; neighbours 3 W at 2.51 Å
Se ×1 at 0.0000 0.0000 0.1480; neighbours 3 W at 2.51 Å
Se ×1 at 0.6667 0.3333 0.6039; neighbours 3 W at 2.51 Å
S ×1 at 0.6667 0.3333 0.3308; neighbours 3 Mo at 2.41 Å
S ×1 at 0.0000 0.0000 0.4200; neighbours 3 W at 2.42 Å
S ×1 at 0.0000 0.0000 0.5120; neighbours 3 W at 2.42 Å
S ×1 at 0.6667 0.3333 0.2392; neighbours 3 Mo at 2.41 Å
Volume 300.9 Å³ per formula unit, formation energy -207 kcal/mol

## Crystal structures (±0.05 eV per atom)

### CuPbTe2O7
Space group Pbcm (No. 57), 44 atoms in the conventional cell
Cell: a = 7.162 Å, b = 14.969 Å, c = 5.457 Å
Cu ×4 at 0.7432 0.6142 0.7500; neighbours 5 O at 1.94–2.31 Å
Te ×4 at 0.0005 0.6719 0.2500; neighbours 6 O at 1.88–1.96 Å
Te ×4 at 0.4889 0.6744 0.2500; neighbours 4 O at 1.85–2.19 Å
Pb ×4 at 0.7811 0.4646 0.2500; neighbours 10 O at 2.53–2.96 Å
O ×4 at 0.2379 0.6113 0.2500; neighbours 2 Te at 1.93–2.03 Å, 2 Pb at 2.96 Å
O ×8 at 0.5500 0.5988 0.5056; neighbours 1 Te at 1.85 Å, 1 Cu at 1.94 Å, 2 Pb at 2.88–2.95 Å
O ×4 at 0.7699 0.7319 0.2500; neighbours 2 Te at 1.88–2.19 Å, 1 Cu at 2.31 Å
O ×8 at 0.9287 0.5886 0.4967; neighbours 1 Te at 1.91 Å, 1 Cu at 1.96 Å, 2 Pb at 2.53–2.62 Å
O ×4 at 0.1113 0.7500 0.0000; neighbours 2 Te at 1.96 Å
Volume 146.3 Å³ per formula unit, formation energy -12.48 eV per formula unit

### Rb2PdHC4N4
Space group Imma (No. 74), 48 atoms in the conventional cell
Cell: a = 7.328 Å, b = 11.110 Å, c = 11.121 Å
Rb ×4 at 0.0000 0.0000 0.5000; neighbours 8 N at 3.23–3.35 Å
Rb ×4 at 0.0000 0.7500 0.7777; neighbours 8 N at 2.95–3.16 Å
H ×4 at 0.5000 0.0000 0.5000
Pd ×4 at 0.7500 0.7500 0.2500; neighbours 4 C at 1.99 Å
C ×8 at 0.7630 0.7500 0.4284; neighbours 1 N at 1.17 Å, 1 Pd at 1.99 Å
C ×8 at 0.7500 0.4289 0.7500; neighbours 1 N at 1.17 Å, 1 Pd at 1.99 Å
N ×8 at 0.7812 0.7500 0.5325; neighbours 1 C at 1.17 Å, 4 Rb at 2.95–3.23 Å
N ×8 at 0.7500 0.5339 0.7500; neighbours 1 C at 1.17 Å, 4 Rb at 3.04–3.35 Å
Volume 226.3 Å³ per formula unit, formation energy 0.32 eV per formula unit

### PbLaAlTiO6
Space group Pmma (No. 51), 40 atoms in the conventional cell
Cell: a = 5.420 Å, b = 3.848 Å, c = 21.788 Å
La ×2 at 0.7500 0.0000 0.3186; neighbours 12 O at 2.63–2.71 Å
La ×2 at 0.7500 0.0000 0.5607; neighbours 12 O at 2.60–2.71 Å
Ti ×2 at 0.7500 0.5000 0.9341; neighbours 6 O at 1.93–1.97 Å
Ti ×2 at 0.7500 0.5000 0.1923; neighbours 6 O at 1.93–1.96 Å
Al ×2 at 0.7500 0.5000 0.4395; neighbours 6 O at 1.89–1.92 Å
Al ×2 at 0.2500 0.5000 0.3183; neighbours 6 O at 1.89–1.92 Å
Pb ×2 at 0.7500 0.0000 0.8023; neighbours 12 O at 2.66–2.94 Å
Pb ×2 at 0.2500 0.0000 0.9395; neighbours 12 O at 2.69–2.99 Å
O ×2 at 0.7500 0.0000 0.9371; neighbours 2 Ti at 1.93 Å, 4 Pb at 2.69–2.94 Å
O ×2 at 0.7500 0.0000 0.4393; neighbours 2 Al at 1.92 Å, 4 La at 2.63–2.71 Å
O ×2 at 0.7500 0.0000 0.6801; neighbours 2 Al at 1.92 Å, 3 La at 2.60–2.71 Å, 1 Pb at 2.66 Å
O ×4 at 0.0013 0.5000 0.8712; neighbours 2 Ti at 1.93 Å, 4 Pb at 2.78 Å
O ×2 at 0.5000 0.5000 0.0000; neighbours 2 Ti at 1.97 Å, 4 Pb at 2.70 Å
O ×4 at 0.5028 0.5000 0.2579; neighbours 1 Al at 1.90 Å, 1 Ti at 1.96 Å, 2 La at 2.69 Å, 2 Pb at 2.70 Å
O ×4 at 0.9990 0.5000 0.3786; neighbours 2 Al at 1.89 Å, 4 La at 2.69 Å
O ×2 at 0.0000 0.5000 0.5000; neighbours 2 Al at 1.89 Å, 4 La at 2.70 Å
O ×2 at 0.2500 0.0000 0.8022; neighbours 2 Ti at 1.93 Å, 1 La at 2.63 Å, 3 Pb at 2.71–2.99 Å
Volume 113.6 Å³ per formula unit, formation energy -30.81 eV per formula unit

### NaPd3O4
Space group Pm-3n (No. 223), 16 atoms in the conventional cell
Cell: a = 5.624 Å
Na ×2 at 0.0000 0.0000 0.0000; neighbours 8 O at 2.44 Å
Pd ×6 at 0.2500 0.5000 0.0000; neighbours 4 O at 1.99 Å
O ×8 at 0.2500 0.7500 0.7500; neighbours 3 Pd at 1.99 Å, 2 Na at 2.44 Å
Volume 88.9 Å³ per formula unit, formation energy -6.79 eV per formula unit

### MgH6CO6
Space group P2_1/c (No. 14), 56 atoms in the conventional cell
Cell: a = 7.659 Å, b = 5.354 Å, c = 13.984 Å, β = 121.96 °
Mg ×4 at 0.8914 0.0812 0.6480; neighbours 6 O at 2.00–2.13 Å
H ×4 at 0.5096 0.1686 0.5982; neighbours 1 O at 0.98 Å
H ×4 at 0.5807 0.9247 0.6653; neighbours 1 O at 0.98 Å
H ×4 at 0.1756 0.1320 0.5823; neighbours 1 O at 0.98 Å
H ×4 at 0.2829 0.0849 0.7119; neighbours 1 O at 0.97 Å
H ×4 at 0.6190 0.3291 0.2990; neighbours 1 O at 0.97 Å
H ×4 at 0.6352 0.3824 0.4137; neighbours 1 O at 0.98 Å
C ×4 at 0.1756 0.1311 0.9111; neighbours 3 O at 1.27–1.29 Å
O ×4 at 0.6323 0.0890 0.6604; neighbours 2 H at 0.98 Å, 1 Mg at 2.08 Å
O ×4 at 0.1522 0.0732 0.6406; neighbours 2 H at 0.97 Å, 1 Mg at 2.05 Å
O ×4 at 0.7918 0.4038 0.5588; neighbours 1 C at 1.27 Å, 1 Mg at 2.03 Å
O ×4 at 0.0714 0.2000 0.8073; neighbours 1 C at 1.29 Å, 2 Mg at 2.00–2.11 Å
O ×4 at 0.7523 0.8106 0.5162; neighbours 1 C at 1.29 Å, 1 Mg at 2.13 Å
O ×4 at 0.5379 0.3501 0.3331; neighbours 2 H at 0.97 Å
Volume 121.6 Å³ per formula unit, formation energy -21.56 eV per formula unit

### Li2Fe2P3O12
Space group P-1 (No. 2), 38 atoms in the conventional cell
Cell: a = 8.241 Å, b = 8.243 Å, c = 8.500 Å, α = 62.30 °, β = 89.73 °, γ = 61.21 °
Li ×2 at 0.5984 0.6112 0.1135; neighbours 4 O at 1.87–2.22 Å
Li ×2 at 0.7932 0.5547 0.4497; neighbours 5 O at 1.97–2.21 Å
Fe ×2 at 0.6559 0.1961 0.4468; neighbours 6 O at 1.84–2.14 Å
Fe ×2 at 0.1340 0.2198 0.9248; neighbours 6 O at 1.90–2.07 Å
P ×2 at 0.5350 0.9998 0.2531; neighbours 4 O at 1.52–1.56 Å
P ×2 at 0.0422 0.7132 0.7456; neighbours 4 O at 1.50–1.57 Å
P ×2 at 0.7477 0.2859 0.7489; neighbours 4 O at 1.50–1.58 Å
O ×2 at 0.4557 0.5418 0.2749; neighbours 1 P at 1.52 Å, 1 Li at 1.87 Å, 1 Fe at 2.14 Å
O ×2 at 0.5165 0.1548 0.3141; neighbours 1 P at 1.53 Å, 1 Fe at 1.86 Å
O ×2 at 0.3884 0.1453 0.0639; neighbours 1 P at 1.52 Å, 1 Li at 1.93 Å, 1 Fe at 2.07 Å
O ×2 at 0.1929 0.9284 0.0804; neighbours 1 P at 1.50 Å, 1 Fe at 1.92 Å
O ×2 at 0.4989 0.8221 0.3919; neighbours 1 P at 1.56 Å, 1 Fe at 1.87 Å, 1 Li at 2.20 Å
O ×2 at 0.8622 0.8889 0.5857; neighbours 1 P at 1.50 Å, 1 Fe at 1.95 Å
O ×2 at 0.0121 0.6795 0.9307; neighbours 1 P at 1.51 Å, 1 Fe at 1.90 Å
O ×2 at 0.7392 0.8590 0.2523; neighbours 1 P at 1.52 Å, 1 Fe at 2.00 Å, 1 Li at 2.08 Å
O ×2 at 0.2130 0.7503 0.7331; neighbours 1 P at 1.57 Å, 1 Fe at 1.88 Å, 1 Li at 2.22 Å
O ×2 at 0.8859 0.3614 0.7426; neighbours 1 P at 1.53 Å, 1 Fe at 2.00 Å, 1 Li at 2.12 Å
O ×2 at 0.1296 0.4968 0.7510; neighbours 1 P at 1.55 Å, 2 Li at 1.97–2.07 Å, 1 Fe at 2.05 Å
O ×2 at 0.7630 0.2722 0.5690; neighbours 1 P at 1.58 Å, 1 Fe at 1.84 Å, 1 Li at 2.21 Å
Volume 214.9 Å³ per formula unit, formation energy -42.15 eV per formula unit

### AgCoO2
Space group P6_3/mmc (No. 194), 8 atoms in the conventional cell
Cell: a = 2.859 Å, c = 12.164 Å
Co ×2 at 0.0000 0.0000 0.0000; neighbours 6 O at 1.91 Å
Ag ×2 at 0.6667 0.3333 0.7500; neighbours 2 O at 2.09 Å
O ×4 at 0.6667 0.3333 0.5785; neighbours 3 Co at 1.91 Å, 1 Ag at 2.09 Å
Volume 43.0 Å³ per formula unit, formation energy -3.84 eV per formula unit

### Pd3ZrF6
Space group C2/m (No. 12), 20 atoms in the conventional cell
Cell: a = 5.615 Å, b = 8.945 Å, c = 6.781 Å, β = 113.05 °
Zr ×2 at 0.0000 0.0000 0.5000; neighbours 6 F at 2.01 Å
Pd ×4 at 0.2500 0.7500 0.0000; neighbours 2 F at 2.12 Å
Pd ×2 at 0.0000 0.0000 0.0000; neighbours 2 F at 2.06 Å
F ×4 at 0.7800 0.0000 0.6754; neighbours 1 Zr at 2.02 Å, 1 Pd at 2.06 Å
F ×8 at 0.7896 0.1612 0.3018; neighbours 1 Zr at 2.01 Å, 1 Pd at 2.12 Å
Volume 156.7 Å³ per formula unit, formation energy -20.31 eV per formula unit